Crystal structures (computed, ±0.05 eV/atom)

HgC2NBr3
Space group Pc (No. 7), 56 atoms in the conventional cell
Cell: a = 15.179 Å, b = 8.280 Å, c = 13.304 Å, β = 115.91 °
Hg ×2 at 0.7749 0.6316 0.9379; neighbours 4 Br at 2.44–3.09 Å
Hg ×2 at 0.2249 0.6327 0.5621; neighbours 4 Br at 2.44–3.09 Å
Hg ×2 at 0.9998 0.5053 0.2500; neighbours 2 Br at 2.55 Å
Hg ×2 at 0.5000 0.6017 0.7499; neighbours 4 Br at 2.42–3.19 Å
C ×2 at 0.8693 0.0701 0.8834; neighbours 1 N at 1.35 Å, 1 Br at 1.86 Å
C ×2 at 0.1308 0.0705 0.6170; neighbours 1 N at 1.35 Å, 1 Br at 1.86 Å
C ×2 at 0.9279 0.3208 0.8237; neighbours 1 N at 1.17 Å
C ×2 at 0.0718 0.3211 0.6763; neighbours 1 N at 1.17 Å
C ×2 at 0.6070 0.1940 0.9205; neighbours 1 N at 1.19 Å
C ×2 at 0.3937 0.1987 0.5790; neighbours 1 N at 1.19 Å
C ×2 at 0.7002 0.1174 0.1227; neighbours 1 N at 1.34 Å, 1 Br at 1.89 Å
C ×2 at 0.3000 0.1192 0.3773; neighbours 1 N at 1.34 Å, 1 Br at 1.89 Å
Br ×2 at 0.7043 0.5001 0.7541; neighbours 2 Hg at 2.45–3.19 Å
Br ×2 at 0.2955 0.5005 0.7455; neighbours 2 Hg at 2.45–3.19 Å
Br ×2 at 0.8367 0.8452 0.0778; neighbours 1 Hg at 2.44 Å
Br ×2 at 0.1630 0.8461 0.4221; neighbours 1 Hg at 2.44 Å
Br ×2 at 0.5767 0.6253 0.9514; neighbours 2 Hg at 2.42–3.09 Å
Br ×2 at 0.4233 0.6301 0.5487; neighbours 2 Hg at 2.42–3.09 Å
Br ×2 at 0.8746 0.3565 0.0790; neighbours 2 Hg at 2.55–2.92 Å
Br ×2 at 0.1253 0.3571 0.4211; neighbours 2 Hg at 2.55–2.92 Å
Br ×2 at 0.9126 0.1120 0.3366; neighbours 1 C at 1.86 Å
Br ×2 at 0.0872 0.1118 0.1635; neighbours 1 C at 1.86 Å
Br ×2 at 0.3680 0.0109 0.8178; neighbours 1 C at 1.89 Å
Br ×2 at 0.6328 0.0131 0.6828; neighbours 1 C at 1.89 Å
N ×2 at 0.9053 0.1989 0.8508; neighbours 2 C at 1.17–1.35 Å
N ×2 at 0.0946 0.1992 0.6493; neighbours 2 C at 1.17–1.35 Å
N ×2 at 0.6419 0.1509 0.0155; neighbours 2 C at 1.19–1.34 Å
N ×2 at 0.3585 0.1542 0.4843; neighbours 2 C at 1.19–1.34 Å
Volume 188.0 Å³ per formula unit, formation energy 0.582 eV/atom

PrAgSi
Space group I4_1md (No. 109), 12 atoms in the conventional cell
Cell: a = 4.223 Å, c = 15.070 Å
Pr ×4 at 0.0000 0.5000 0.4188; neighbours 6 Si at 3.23–3.31 Å, 6 Ag at 3.25–3.27 Å, 8 Pr at 4.22–4.32 Å
Si ×4 at 0.5000 0.0000 0.4997; neighbours 3 Ag at 2.47–2.49 Å, 6 Pr at 3.23–3.31 Å
Ag ×4 at 0.5000 0.0000 0.3344; neighbours 3 Si at 2.47–2.49 Å, 6 Pr at 3.25–3.27 Å
Volume 67.2 Å³ per formula unit, formation energy -0.504 eV/atom